Crystal structure (calculated, ±0.7 kcal/mol per atom)

Cs2SnBr6
Space group Fm-3m (No. 225), 36 atoms in the conventional cell
Cell: a = 10.698 Å
Cs ×8 at 0.2500 0.2500 0.2500; neighbours 12 Br at 3.78 Å
Sn ×4 at 0.5000 0.0000 0.5000; neighbours 6 Br at 2.60 Å
Br ×24 at 0.0000 0.2426 0.0000; neighbours 1 Sn at 2.60 Å, 4 Cs at 3.78 Å
Volume 306.1 Å³ per formula unit, formation energy −303 kcal/mol